## Relaxed crystal structures (computed, machine-learned potential, ±0.05 eV per atom)

FeP3O11
Space group C2/c (No. 15), 60 atoms in the conventional cell
Cell: a = 12.053 Å, b = 7.522 Å, c = 8.925 Å, β = 108.59 °
Fe ×4 at 0.2500 0.7500 0.5000; neighbours 6 O at 1.97–2.01 Å
P ×8 at 0.6647 0.5975 0.2982; neighbours 4 O at 1.47–1.62 Å
P ×4 at 0.0000 0.8210 0.2500; neighbours 4 O at 1.48–1.60 Å
O ×8 at 0.5785 0.4554 0.1871; neighbours 2 P at 1.60 Å
O ×8 at 0.7390 0.5077 0.4445; neighbours 1 P at 1.49 Å, 1 Fe at 1.99 Å
O ×8 at 0.0808 0.2191 0.3665; neighbours 1 O at 1.45 Å, 1 P at 1.62 Å
O ×8 at 0.7195 0.7014 0.2007; neighbours 1 P at 1.47 Å, 1 Fe at 1.97 Å
O ×8 at 0.0776 0.7223 0.3877; neighbours 1 P at 1.48 Å, 1 Fe at 2.01 Å
O ×4 at 0.0000 0.3308 0.2500; neighbours 2 O at 1.45 Å
Volume 191.7 Å³ per formula unit, formation energy -28.09 eV per formula unit

---

BCl
Space group P2_12_12_1 (No. 19), 64 atoms in the conventional cell
Cell: a = 7.770 Å, b = 12.549 Å, c = 13.234 Å
B ×4 at 0.9765 0.5678 0.8482; neighbours 4 B at 1.70–1.80 Å, 1 Cl at 1.72 Å
B ×4 at 0.1225 0.6097 0.9349; neighbours 4 B at 1.70–1.79 Å, 1 Cl at 1.72 Å
B ×4 at 0.3680 0.6206 0.4346; neighbours 4 B at 1.70–1.80 Å, 1 Cl at 1.72 Å
B ×4 at 0.2395 0.5789 0.3388; neighbours 4 B at 1.70–1.80 Å, 1 Cl at 1.72 Å
B ×4 at 0.4955 0.5046 0.4610; neighbours 5 B at 1.74–1.97 Å, 1 Cl at 1.75 Å
B ×4 at 0.1956 0.5577 0.8204; neighbours 5 B at 1.74–2.01 Å, 1 Cl at 1.75 Å
B ×4 at 0.2438 0.5056 0.4511; neighbours 5 B at 1.75–1.96 Å, 1 Cl at 1.75 Å
B ×4 at 0.4633 0.5689 0.3262; neighbours 5 B at 1.74–2.01 Å, 1 Cl at 1.75 Å
Cl ×4 at 0.8040 0.6315 0.7939; neighbours 1 B at 1.72 Å
Cl ×4 at 0.1441 0.7309 0.9940; neighbours 1 B at 1.72 Å
Cl ×4 at 0.3814 0.7431 0.4922; neighbours 1 B at 1.72 Å
Cl ×4 at 0.0770 0.6425 0.2744; neighbours 1 B at 1.72 Å
Cl ×4 at 0.6418 0.5242 0.5602; neighbours 1 B at 1.75 Å
Cl ×4 at 0.3199 0.6207 0.7276; neighbours 1 B at 1.75 Å
Cl ×4 at 0.4267 0.5188 0.0347; neighbours 1 B at 1.75 Å
Cl ×4 at 0.6057 0.6330 0.2436; neighbours 1 B at 1.75 Å
Volume 40.3 Å³ per formula unit, formation energy -1.19 eV per formula unit

---

MgCu2O4
Space group C2/c (No. 15), 28 atoms in the conventional cell
Cell: a = 8.559 Å, b = 7.260 Å, c = 6.062 Å, β = 132.99 °
Mg ×4 at 0.0000 0.5000 0.5000; neighbours 6 O at 2.00–2.05 Å
Cu ×4 at 0.0000 0.9235 0.7500; neighbours 4 O at 1.87–2.03 Å
Cu ×4 at 0.7500 0.2500 0.5000; neighbours 6 O at 1.87–2.13 Å
O ×8 at 0.7869 0.5049 0.5411; neighbours 2 Cu at 1.87 Å, 2 Mg at 2.00–2.04 Å
O ×8 at 0.4883 0.7193 0.5270; neighbours 3 Cu at 1.94–2.13 Å, 1 Mg at 2.05 Å
Volume 68.9 Å³ per formula unit, formation energy -7.95 eV per formula unit

---

Li3Zn
Space group P6_3/mmc (No. 194), 8 atoms in the conventional cell
Cell: a = 5.751 Å, c = 4.714 Å
Li ×6 at 0.3435 0.1717 0.7500; neighbours 8 Li at 2.79–2.96 Å, 4 Zn at 2.85–2.88 Å
Zn ×2 at 0.6667 0.3333 0.2500; neighbours 12 Li at 2.85–2.88 Å
Volume 67.5 Å³ per formula unit, formation energy -0.24 eV per formula unit
Same arrangement of atoms: Ac3Np, CaPm3, Li3Ni, Ac3Lu